## Relaxed crystal structures (calculated, ±0.7 kcal/mol per atom)

Na12Zn2Ta10Si15S3O72
Space group P1 (No. 1), 114 atoms in the conventional cell
Cell: a = 8.805 Å, b = 8.827 Å, c = 22.272 Å, α = 90.19 °, β = 90.11 °, γ = 119.88 °
Na: neighbours 6 to 8 O at 2.20–2.96 Å
Ta: neighbours 6 O at 1.85–2.25 Å
Zn: neighbours 5 O at 1.98–2.14 Å
Si: neighbours 4 O at 1.57–1.69 Å
S: neighbours 4 O at 1.44–1.49 Å
O: neighbours 0 to 1 Si at 1.57–1.69 Å, 0 to 1 Ta at 1.85–2.25 Å, 0 to 1 S at 1.44–1.49 Å, 0 to 3 Na at 2.20–2.96 Å, 0 to 1 Zn at 1.98–2.14 Å
Volume 1500.9 Å³ per formula unit, formation energy -7302 kcal/mol

---

Na42Zn20Ta4Si15S21O144
Space group P1 (No. 1), 246 atoms in the conventional cell
Cell: a = 8.997 Å, b = 15.530 Å, c = 21.579 Å, α = 85.75 °, β = 89.39 °, γ = 89.77 °
Na: neighbours 5 to 8 O at 2.22–3.04 Å
Ta: neighbours 6 O at 1.82–2.20 Å
Zn: neighbours 3 to 6 O at 1.87–2.31 Å
Si: neighbours 4 O at 1.59–1.73 Å
S: neighbours 4 O at 1.44–1.55 Å
O: neighbours 0 to 1 Si at 1.59–1.73 Å, 0 to 2 Zn at 1.87–2.31 Å, 0 to 4 Na at 2.22–3.04 Å, 0 to 1 S at 1.44–1.55 Å, 0 to 1 Ta at 1.82–2.20 Å
Volume 3006.7 Å³ per formula unit, formation energy -12463 kcal/mol